Crystal structures (computed, ±0.05 eV/atom)

SrAl2
Space group P4/nmm (No. 129), 6 atoms in the conventional cell
Cell: a = 4.454 Å, c = 7.804 Å
Sr ×2; neighbours 9 Al at 3.29–3.64 Å, 8 Sr at 4.15–4.45 Å
Al ×2; neighbours 4 Al at 2.75 Å, 4 Sr at 3.39 Å
Al ×2; neighbours 4 Al at 2.75 Å, 5 Sr at 3.29–3.64 Å
Volume 77.4 Å³ per formula unit, formation energy -0.280 eV/atom

---

ZnMoO4
Space group P2/c (No. 13), 12 atoms in the conventional cell
Cell: a = 4.678 Å, b = 5.712 Å, c = 4.869 Å, β = 90.23 °
Zn ×2; neighbours 6 O at 2.00–2.26 Å
Mo ×2; neighbours 6 O at 1.77–2.16 Å
O ×4; neighbours 1 Mo at 1.77 Å, 2 Zn at 2.08–2.26 Å
O ×4; neighbours 2 Mo at 1.88–2.16 Å, 1 Zn at 2.00 Å
Volume 65.1 Å³ per formula unit, formation energy -1.965 eV/atom


Crystal structure (±5 kJ/mol per atom)

Hf2CrIr
Space group Fm-3m (No. 225), 16 atoms in the conventional cell
Cell: a = 6.440 Å
Hf ×8 at 0.2500 0.2500 0.2500; neighbours 4 Ir at 2.79 Å, 4 Cr at 2.79 Å, 6 Hf at 3.22 Å
Cr ×4 at 0.0000 0.5000 0.5000; neighbours 8 Hf at 2.79 Å, 6 Ir at 3.22 Å
Ir ×4 at 0.0000 0.0000 0.5000; neighbours 8 Hf at 2.79 Å, 6 Cr at 3.22 Å
Volume 66.8 Å³ per formula unit, formation energy -193 kJ/mol